Crystal structures (computed, ±1.2 kcal/mol per atom)

YOs2
Space group P6_3/mmc (No. 194), 12 atoms in the conventional cell
Cell: a = 5.285 Å, c = 8.797 Å
Y ×4 at 0.3333 0.6667 0.4343; neighbours 12 Os at 3.10–3.15 Å, 4 Y at 3.24–3.26 Å
Os ×6 at 0.1714 0.3427 0.7500; neighbours 6 Os at 2.57–2.72 Å, 6 Y at 3.10–3.15 Å
Os ×2 at 0.0000 0.0000 0.0000; neighbours 6 Os at 2.70 Å, 6 Y at 3.11 Å
Volume 53.2 Å³ per formula unit, formation energy -19 kcal/mol

Na6Mg2Nb4Si3P6O36
Space group Cc (No. 9), 228 atoms in the conventional cell
Cell: a = 15.192 Å, b = 8.724 Å, c = 22.059 Å, β = 90.02 °
Na ×4 at 0.0043 0.6254 0.2287; neighbours 7 O at 2.27–2.88 Å
Na ×4 at 0.3160 0.6929 0.2389; neighbours 7 O at 2.24–2.93 Å
Na ×4 at 0.1619 0.1243 0.9146; neighbours 7 O at 2.24–2.94 Å
Na ×4 at 0.4876 0.5074 0.4966; neighbours 6 O at 2.30–2.74 Å
Na ×4 at 0.3334 0.9826 0.8261; neighbours 6 O at 2.36–2.64 Å
Na ×4 at 0.2375 0.3893 0.1562; neighbours 5 O at 2.26–2.61 Å
Mg ×4 at 0.4985 0.5003 0.3609; neighbours 6 O at 1.97–2.13 Å
Mg ×4 at 0.3261 0.9959 0.6832; neighbours 6 O at 1.94–2.29 Å
Nb ×4 at 0.0004 0.9951 0.6453; neighbours 6 O at 1.88–2.06 Å
Nb ×4 at 0.3342 0.9878 0.9785; neighbours 6 O at 1.85–2.13 Å
Nb ×4 at 0.1615 0.4961 0.0234; neighbours 6 O at 1.88–2.01 Å
Nb ×4 at 0.1626 0.4987 0.3126; neighbours 6 O at 1.87–2.04 Å
Si ×4 at 0.1881 0.8669 0.5794; neighbours 4 O at 1.56–1.65 Å
Si ×4 at 0.3296 0.2954 0.5881; neighbours 4 O at 1.55–1.67 Å
Si ×4 at 0.0162 0.3549 0.9148; neighbours 4 O at 1.57–1.67 Å
P ×4 at 0.3600 0.3539 0.2561; neighbours 4 O at 1.48–1.58 Å
P ×4 at 0.0024 0.2850 0.2537; neighbours 4 O at 1.48–1.58 Å
P ×4 at 0.1448 0.8618 0.2575; neighbours 4 O at 1.50–1.60 Å
P ×4 at 0.4731 0.8587 0.5851; neighbours 4 O at 1.49–1.56 Å
P ×4 at 0.1671 0.7880 0.9205; neighbours 4 O at 1.49–1.56 Å
P ×4 at 0.3101 0.3509 0.9173; neighbours 4 O at 1.48–1.57 Å
O ×4 at 0.4123 0.3869 0.3112; neighbours 1 P at 1.48 Å, 1 Mg at 1.97 Å
O ×4 at 0.4983 0.6842 0.3075; neighbours 1 P at 1.48 Å, 1 Mg at 1.99 Å
O ×4 at 0.1069 0.9071 0.3174; neighbours 1 P at 1.50 Å, 1 Mg at 2.07 Å, 1 Na at 2.32 Å
O ×4 at 0.0769 0.1150 0.7051; neighbours 1 P at 1.56 Å, 1 Nb at 2.05 Å, 1 Na at 2.57 Å
O ×4 at 0.0139 0.8135 0.6944; neighbours 1 P at 1.57 Å, 1 Nb at 1.93 Å
O ×4 at 0.3953 0.5587 0.6987; neighbours 1 P at 1.57 Å, 1 Nb at 2.06 Å, 2 Na at 2.61–2.66 Å
O ×4 at 0.2536 0.8618 0.6338; neighbours 1 Si at 1.56 Å, 1 Mg at 1.94 Å, 1 Na at 2.26 Å
O ×4 at 0.3124 0.2006 0.6465; neighbours 1 Si at 1.55 Å, 1 Mg at 1.97 Å, 1 Na at 2.24 Å
O ×4 at 0.4415 0.9431 0.6394; neighbours 1 P at 1.49 Å, 1 Mg at 2.05 Å, 1 Na at 2.27 Å
O ×4 at 0.4157 0.1087 0.0278; neighbours 1 P at 1.56 Å, 1 Nb at 1.96 Å
O ×4 at 0.3413 0.8151 0.0265; neighbours 1 Si at 1.67 Å, 1 Nb at 1.85 Å
O ×4 at 0.2274 0.0668 0.0157; neighbours 1 Si at 1.63 Å, 1 Nb at 1.94 Å, 1 Na at 2.49 Å
O ×4 at 0.0765 0.4369 0.9663; neighbours 1 Si at 1.62 Å, 1 Nb at 1.88 Å
O ×4 at 0.1778 0.6928 0.9774; neighbours 1 P at 1.51 Å, 1 Nb at 2.01 Å
O ×4 at 0.2554 0.4016 0.9721; neighbours 1 P at 1.53 Å, 1 Nb at 2.00 Å
O ×4 at 0.2525 0.6115 0.3600; neighbours 1 P at 1.57 Å, 1 Nb at 1.98 Å, 2 Na at 2.93–2.94 Å
O ×4 at 0.1702 0.3233 0.3650; neighbours 1 P at 1.56 Å, 1 Nb at 1.92 Å
O ×4 at 0.0641 0.5825 0.3514; neighbours 1 Si at 1.67 Å, 1 Nb at 1.87 Å, 1 Na at 2.88 Å
O ×4 at 0.3980 0.5754 0.4166; neighbours 1 P at 1.48 Å, 1 Mg at 2.07 Å, 1 Na at 2.30 Å
O ×4 at 0.0857 0.1161 0.4210; neighbours 1 P at 1.49 Å, 1 Mg at 2.13 Å, 2 Na at 2.40–2.43 Å
O ×4 at 0.0179 0.8236 0.4223; neighbours 1 Si at 1.57 Å, 1 Mg at 2.07 Å, 2 Na at 2.24–2.34 Å
O ×4 at 0.0965 0.9613 0.5936; neighbours 1 Si at 1.65 Å, 1 Nb at 1.88 Å, 1 Na at 2.74 Å
O ×4 at 0.4227 0.3930 0.5912; neighbours 1 Si at 1.65 Å, 1 Nb at 1.90 Å, 1 Na at 2.52 Å
O ×4 at 0.4730 0.6840 0.5944; neighbours 1 P at 1.54 Å, 1 Nb at 2.04 Å, 1 Na at 2.66 Å
O ×4 at 0.2342 0.0688 0.7469; neighbours 1 P at 1.50 Å, 1 Mg at 2.08 Å, 2 Na at 2.43 Å
O ×4 at 0.4229 0.1114 0.7480; neighbours 1 P at 1.51 Å, 1 Mg at 2.29 Å, 3 Na at 2.37–2.47 Å
O ×4 at 0.3548 0.8155 0.7434; neighbours 1 P at 1.51 Å, 1 Mg at 2.11 Å, 2 Na at 2.35 Å
O ×4 at 0.4197 0.9340 0.9176; neighbours 1 Si at 1.62 Å, 1 Nb at 1.93 Å, 1 Na at 2.44 Å
O ×4 at 0.2497 0.8907 0.9146; neighbours 1 P at 1.55 Å, 1 Nb at 2.08 Å, 2 Na at 2.44–2.46 Å
O ×4 at 0.3141 0.1746 0.9176; neighbours 1 P at 1.54 Å, 1 Nb at 2.13 Å, 2 Na at 2.35–2.64 Å
O ×4 at 0.0687 0.5958 0.0713; neighbours 1 P at 1.54 Å, 1 Nb at 1.96 Å
O ×4 at 0.2539 0.5757 0.0767; neighbours 1 Si at 1.63 Å, 1 Nb at 1.96 Å, 1 Na at 2.40 Å
O ×4 at 0.1552 0.3105 0.0676; neighbours 1 Si at 1.65 Å, 1 Nb at 1.89 Å, 1 Na at 2.42 Å
O ×4 at 0.2648 0.4249 0.2604; neighbours 1 P at 1.58 Å, 1 Nb at 2.04 Å, 2 Na at 2.36–2.51 Å
O ×4 at 0.0868 0.3899 0.2536; neighbours 1 P at 1.58 Å, 1 Nb at 1.98 Å, 1 Na at 2.47 Å
O ×4 at 0.1584 0.6799 0.2564; neighbours 1 P at 1.60 Å, 1 Nb at 2.01 Å, 2 Na at 2.43–2.47 Å
Volume 730.9 Å³ per formula unit, formation energy -3625 kcal/mol